Crystal structures (computed, ±0.7 kcal/mol per atom)

### Li2ZnSn3O8
Space group Cmc2_1 (No. 36), 168 atoms in the conventional cell
Cell: a = 18.110 Å, b = 10.445 Å, c = 9.846 Å
Li ×8 at 0.1807 0.5144 0.2803; neighbours 4 O at 1.79–2.29 Å
Li ×8 at 0.2495 0.5835 0.5084; neighbours 6 O at 1.99–2.18 Å
Li ×4 at 0.0000 0.1661 0.0074; neighbours 6 O at 1.98–2.18 Å
Li ×4 at 0.5000 0.4810 0.2834; neighbours 4 O at 1.79–2.12 Å
Zn ×8 at 0.1671 0.8332 0.6949; neighbours 4 O at 1.97–1.99 Å
Zn ×4 at 0.0000 0.6671 0.1909; neighbours 4 O at 2.00–2.02 Å
Sn ×8 at 0.1723 0.3330 0.5026; neighbours 6 O at 1.99–2.16 Å
Sn ×8 at 0.4127 0.5709 0.5039; neighbours 6 O at 1.99–2.15 Å
Sn ×8 at 0.0864 0.5944 0.5039; neighbours 6 O at 1.99–2.16 Å
Sn ×8 at 0.3315 0.3352 0.2821; neighbours 6 O at 2.00–2.21 Å
Sn ×4 at 0.0000 0.6712 0.7839; neighbours 6 O at 2.06–2.18 Å
O ×8 at 0.3358 0.8327 0.8827; neighbours 2 Li at 1.91–2.17 Å, 2 Sn at 2.00–2.02 Å
O ×8 at 0.1649 0.5012 0.1017; neighbours 2 Li at 1.79–1.99 Å, 2 Sn at 1.99 Å
O ×8 at 0.0837 0.9165 0.3835; neighbours 2 Li at 1.93–2.13 Å, 2 Sn at 2.00–2.02 Å
O ×4 at 0.0000 0.8416 0.8888; neighbours 3 Sn at 2.06–2.15 Å, 1 Li at 2.12 Å
O ×4 at 0.5000 0.1622 0.3937; neighbours 1 Zn at 2.00 Å, 2 Sn at 2.03 Å, 1 Li at 2.11 Å
O ×8 at 0.2522 0.9159 0.3830; neighbours 2 Li at 1.89–2.14 Å, 2 Sn at 2.00 Å
O ×8 at 0.4092 0.7400 0.6290; neighbours 1 Zn at 2.00 Å, 3 Sn at 2.15–2.21 Å
O ×4 at 0.0000 0.5182 0.6326; neighbours 1 Zn at 2.02 Å, 3 Sn at 2.16–2.18 Å
O ×8 at 0.1647 0.8322 0.8970; neighbours 1 Zn at 1.99 Å, 2 Sn at 2.02 Å, 1 Li at 2.10 Å
O ×8 at 0.2598 0.2504 0.1410; neighbours 1 Zn at 1.97 Å, 2 Sn at 2.03–2.10 Å, 1 Li at 2.18 Å
O ×8 at 0.1649 0.9856 0.1404; neighbours 1 Zn at 1.97 Å, 2 Sn at 2.03–2.10 Å, 1 Li at 2.15 Å
O ×8 at 0.0771 0.7375 0.6439; neighbours 1 Zn at 1.98 Å, 2 Sn at 2.04–2.08 Å, 1 Li at 2.18 Å
O ×8 at 0.0839 0.5811 0.8912; neighbours 3 Sn at 2.08–2.14 Å, 1 Li at 2.29 Å
O ×4 at 0.5000 0.4986 0.1025; neighbours 2 Li at 1.79–1.98 Å, 2 Sn at 1.99 Å
Volume 155.2 Å³ per formula unit, formation energy -666 kcal/mol

### TlEuO2
Space group R-3m (No. 166), 12 atoms in the conventional cell
Cell: a = 3.547 Å, c = 19.037 Å
Eu ×3 at 0.6667 0.3333 0.8333; neighbours 6 O at 2.33 Å
Tl ×3 at 0.0000 0.0000 0.0000; neighbours 6 O at 2.90 Å
O ×6 at 0.3333 0.6667 0.8921; neighbours 3 Eu at 2.33 Å, 3 Tl at 2.90 Å
Volume 69.1 Å³ per formula unit, formation energy -208 kcal/mol
Same arrangement of atoms: CsSmS2, RbDyO2, Gd2CCl, RbSnS2

### Eu2B4O9
Space group C2/c (No. 15), 300 atoms in the conventional cell
Cell: a = 25.339 Å, b = 4.420 Å, c = 24.819 Å, β = 99.82 °
Eu ×8 at 0.5122 0.8296 0.1785; neighbours 10 O at 2.32–2.99 Å
Eu ×8 at 0.6411 0.8274 0.2922; neighbours 9 O at 2.25–3.10 Å
Eu ×8 at 0.7846 0.7950 0.3702; neighbours 10 O at 2.32–3.12 Å
Eu ×8 at 0.5643 0.7029 0.5712; neighbours 11 O at 2.30–3.26 Å
Eu ×8 at 0.6547 0.7237 0.4611; neighbours 11 O at 2.30–3.06 Å
B ×8 at 0.5308 0.6844 0.4343; neighbours 4 O at 1.42–1.51 Å
B ×8 at 0.9013 0.8277 0.3083; neighbours 4 O at 1.43–1.51 Å
B ×8 at 0.6451 0.8090 0.1625; neighbours 4 O at 1.44–1.49 Å
B ×8 at 0.8042 0.8412 0.1334; neighbours 4 O at 1.39–1.57 Å
B ×8 at 0.9268 0.6975 0.0309; neighbours 4 O at 1.44–1.48 Å
B ×8 at 0.7484 0.8322 0.2181; neighbours 4 O at 1.48–1.51 Å
B ×8 at 0.7419 0.7766 0.0386; neighbours 4 O at 1.42–1.49 Å
B ×8 at 0.9477 0.8243 0.2249; neighbours 4 O at 1.41–1.50 Å
B ×8 at 0.9080 0.8683 0.1237; neighbours 4 O at 1.45–1.49 Å
B ×8 at 0.6472 0.7804 0.0584; neighbours 4 O at 1.41–1.50 Å
O ×8 at 0.6067 0.6501 0.0156; neighbours 2 B at 1.46 Å, 2 Eu at 2.45–2.57 Å
O ×8 at 0.7703 0.5439 0.2431; neighbours 2 B at 1.48 Å, 2 Eu at 2.72–3.12 Å
O ×8 at 0.5519 0.6436 0.2737; neighbours 1 B at 1.41 Å, 3 Eu at 2.32–2.54 Å
O ×8 at 0.6294 0.6742 0.1087; neighbours 2 B at 1.45–1.48 Å, 3 Eu at 2.42–3.26 Å
O ×8 at 0.5207 0.8089 0.0855; neighbours 1 B at 1.42 Å, 3 Eu at 2.36–2.57 Å
O ×4 at 0.0000 0.6844 0.2500; neighbours 2 B at 1.50 Å, 2 Eu at 2.43 Å
O ×8 at 0.8569 0.9926 0.1359; neighbours 2 B at 1.48 Å, 2 Eu at 2.31–2.59 Å
O ×8 at 0.8642 0.6412 0.3358; neighbours 2 B at 1.49 Å, 2 Eu at 2.42–2.77 Å
O ×8 at 0.9538 0.8251 0.3408; neighbours 1 B at 1.43 Å, 3 Eu at 2.31–2.47 Å
O ×8 at 0.7870 0.9789 0.1861; neighbours 2 B at 1.51–1.57 Å, 2 Eu at 2.38–2.52 Å
O ×8 at 0.8474 0.5975 0.4448; neighbours 1 B at 1.41 Å, 3 Eu at 2.39–2.50 Å
O ×8 at 0.7709 0.9745 0.0816; neighbours 2 B at 1.47–1.53 Å, 2 Eu at 2.45–2.56 Å
O ×8 at 0.7763 0.5622 0.0140; neighbours 2 B at 1.49 Å, 1 Eu at 2.30 Å
O ×8 at 0.9743 0.8789 0.0434; neighbours 2 B at 1.44–1.47 Å, 2 Eu at 2.30–3.19 Å
O ×8 at 0.8022 0.5273 0.1333; neighbours 1 B at 1.39 Å, 3 Eu at 2.31–3.06 Å
O ×8 at 0.6985 0.6170 0.0551; neighbours 2 B at 1.42–1.50 Å, 2 Eu at 2.32–2.84 Å
O ×8 at 0.5626 0.6434 0.3890; neighbours 2 B at 1.49–1.50 Å, 2 Eu at 2.45–2.71 Å
O ×8 at 0.9042 0.7116 0.2539; neighbours 2 B at 1.46–1.50 Å, 3 Eu at 2.25–3.10 Å
O ×8 at 0.8918 0.7005 0.0731; neighbours 2 B at 1.46–1.48 Å, 2 Eu at 2.49–2.67 Å
O ×8 at 0.6183 0.6483 0.2003; neighbours 2 B at 1.44–1.51 Å, 2 Eu at 2.39–2.77 Å
O ×8 at 0.7038 0.7646 0.1727; neighbours 2 B at 1.48 Å, 2 Eu at 2.37–2.61 Å
O ×8 at 0.5629 0.8779 0.4785; neighbours 2 B at 1.46–1.51 Å, 2 Eu at 2.42–2.53 Å
O ×8 at 0.9344 0.6881 0.1692; neighbours 2 B at 1.45–1.49 Å, 2 Eu at 2.51–2.78 Å
Volume 136.9 Å³ per formula unit, formation energy -1063 kcal/mol

---

Crystal structures (±1.2 kcal/mol per atom)

### Ce2Br5
Space group P2_1/m (No. 11), 14 atoms in the conventional cell
Cell: a = 7.718 Å, b = 4.164 Å, c = 13.355 Å, β = 91.04 °
Ce ×2 at 0.9265 0.7500 0.1582; neighbours 7 Br at 2.97–3.08 Å
Ce ×2 at 0.4317 0.7500 0.6621; neighbours 8 Br at 3.00–3.34 Å
Br ×2 at 0.1952 0.7500 0.9903; neighbours 3 Ce at 3.01–3.08 Å
Br ×2 at 0.5432 0.7500 0.1758; neighbours 3 Ce at 2.97–3.01 Å
Br ×2 at 0.8467 0.7500 0.3773; neighbours 3 Ce at 3.00–3.03 Å
Br ×2 at 0.3451 0.7500 0.4331; neighbours 3 Ce at 3.00–3.12 Å
Br ×2 at 0.8262 0.7500 0.7689; neighbours 3 Ce at 2.98–3.34 Å
Volume 214.6 Å³ per formula unit, formation energy -343 kcal/mol

---

### LiRuZn2
Space group P4/mmm (No. 123), 4 atoms in the conventional cell
Cell: a = 4.136 Å, c = 3.124 Å
Li ×1 at 0.5000 0.5000 0.0000; neighbours 8 Zn at 2.59 Å, 4 Ru at 2.92 Å, 2 Li at 3.12 Å
Zn ×2 at 0.5000 0.0000 0.5000; neighbours 4 Li at 2.59 Å, 4 Ru at 2.59 Å, 4 Zn at 2.92 Å
Ru ×1 at 0.0000 0.0000 0.0000; neighbours 8 Zn at 2.59 Å, 4 Li at 2.92 Å, 2 Ru at 3.12 Å
Volume 53.4 Å³ per formula unit, formation energy -14 kcal/mol

---

### LaAlO3
Space group P2_1/c (No. 14), 40 atoms in the conventional cell
Cell: a = 7.582 Å, b = 6.013 Å, c = 13.398 Å, β = 115.07 °
La ×4 at 0.2222 0.8885 0.1308; neighbours 8 O at 2.40–2.99 Å
La ×4 at 0.7379 0.5757 0.6484; neighbours 8 O at 2.34–3.41 Å
Al ×4 at 0.5546 0.8520 0.3777; neighbours 4 O at 1.72–1.78 Å
Al ×4 at 0.8503 0.0951 0.5940; neighbours 4 O at 1.74–1.79 Å
O ×4 at 0.7016 0.1378 0.6662; neighbours 2 Al at 1.78 Å, 3 La at 2.54–3.41 Å
O ×4 at 0.6087 0.6032 0.4523; neighbours 1 Al at 1.75 Å, 3 La at 2.39–2.62 Å
O ×4 at 0.4210 0.3048 0.2445; neighbours 1 Al at 1.75 Å, 3 La at 2.34–2.99 Å
O ×4 at 0.3116 0.5720 0.0449; neighbours 2 Al at 1.72–1.75 Å, 1 La at 2.46 Å
O ×4 at 0.0109 0.3635 0.8424; neighbours 1 Al at 1.74 Å, 3 La at 2.47–2.85 Å
O ×4 at 0.0403 0.8522 0.9072; neighbours 1 Al at 1.76 Å, 3 La at 2.41–2.72 Å
Volume 69.2 Å³ per formula unit, formation energy -418 kcal/mol

---

### Yb3SnH2
Space group Cmcm (No. 63), 24 atoms in the conventional cell
Cell: a = 8.737 Å, b = 11.105 Å, c = 5.234 Å
Yb ×4 at 0.0000 0.6117 0.2500; neighbours 4 H at 2.23 Å
Yb ×8 at 0.2023 0.8884 0.2500; neighbours 2 H at 2.21 Å
Sn ×4 at 0.0000 0.1898 0.2500
H ×8 at 0.6504 0.0000 0.0000; neighbours 4 Yb at 2.21–2.23 Å
Volume 126.9 Å³ per formula unit, formation energy -91 kcal/mol

---

### GdS3O12
Space group Pbca (No. 61), 128 atoms in the conventional cell
Cell: a = 9.747 Å, b = 15.997 Å, c = 12.136 Å
Gd ×8 at 0.1248 0.2303 0.3949; neighbours 8 O at 2.31–2.44 Å
S ×8 at 0.8737 0.1043 0.5299; neighbours 4 O at 1.45–1.48 Å
S ×8 at 0.9778 0.3439 0.6384; neighbours 4 O at 1.44–1.52 Å
S ×8 at 0.2957 0.1615 0.6596; neighbours 4 O at 1.44–1.53 Å
O ×8 at 0.9699 0.1271 0.4437; neighbours 1 S at 1.45 Å, 1 Gd at 2.31 Å
O ×8 at 0.9400 0.0924 0.6386; neighbours 1 S at 1.48 Å
O ×8 at 0.8248 0.0171 0.5190; neighbours 1 S at 1.48 Å
O ×8 at 0.7608 0.1639 0.5322; neighbours 1 S at 1.46 Å, 1 Gd at 2.32 Å
O ×8 at 0.0148 0.2809 0.5584; neighbours 1 S at 1.45 Å, 1 Gd at 2.40 Å
O ×8 at 0.9664 0.4298 0.5858; neighbours 1 S at 1.52 Å
O ×8 at 0.8324 0.3384 0.6708; neighbours 1 S at 1.47 Å, 1 Gd at 2.44 Å
O ×8 at 0.0702 0.3461 0.7310; neighbours 1 S at 1.44 Å, 1 Gd at 2.39 Å
O ×8 at 0.2374 0.1639 0.5491; neighbours 1 S at 1.46 Å, 1 Gd at 2.42 Å
O ×8 at 0.3151 0.0666 0.6641; neighbours 1 S at 1.53 Å
O ×8 at 0.2024 0.1883 0.7444; neighbours 1 S at 1.44 Å, 1 Gd at 2.37 Å
O ×8 at 0.4271 0.2033 0.6680; neighbours 1 S at 1.45 Å, 1 Gd at 2.33 Å
Volume 236.5 Å³ per formula unit, formation energy -570 kcal/mol

---

### Cs2TiP2O8
Space group P2_12_12_1 (No. 19), 52 atoms in the conventional cell
Cell: a = 7.209 Å, b = 9.344 Å, c = 13.439 Å
Cs ×4 at 0.7737 0.1111 0.5882; neighbours 10 O at 2.95–3.94 Å
Cs ×4 at 0.2699 0.8382 0.6009; neighbours 12 O at 2.98–3.97 Å
Ti ×4 at 0.7486 0.2497 0.3018; neighbours 5 O at 1.64–2.00 Å
P ×4 at 0.0180 0.0274 0.8458; neighbours 4 O at 1.48–1.61 Å
P ×4 at 0.9198 0.4996 0.1595; neighbours 4 O at 1.48–1.62 Å
O ×4 at 0.0588 0.1636 0.7861; neighbours 1 P at 1.53 Å, 1 Ti at 1.98 Å, 2 Cs at 3.25–3.40 Å
O ×4 at 0.8906 0.9315 0.7837; neighbours 1 P at 1.53 Å, 1 Ti at 1.98 Å, 2 Cs at 3.23–3.78 Å
O ×4 at 0.3083 0.8067 0.0866; neighbours 1 Ti at 1.64 Å, 3 Cs at 3.03–3.37 Å
O ×4 at 0.9534 0.0579 0.9483; neighbours 1 P at 1.48 Å, 3 Cs at 2.95–3.14 Å
O ×4 at 0.2099 0.9395 0.8496; neighbours 2 P at 1.61 Å, 3 Cs at 3.18–3.97 Å
O ×4 at 0.5229 0.8622 0.8171; neighbours 1 P at 1.52 Å, 1 Ti at 1.96 Å, 3 Cs at 3.42–3.94 Å
O ×4 at 0.4754 0.0755 0.9330; neighbours 1 P at 1.48 Å, 3 Cs at 2.98–3.27 Å
O ×4 at 0.5827 0.5952 0.7526; neighbours 1 P at 1.53 Å, 1 Ti at 2.00 Å, 3 Cs at 3.28–3.80 Å
Volume 226.3 Å³ per formula unit, formation energy -830 kcal/mol